Relaxed crystal structures (calculated, from a machine-learned potential, ±1.2 kcal/mol per atom)

Li9Co5Mn2O16
Space group Cm (No. 8), 64 atoms in the conventional cell
Cell: a = 37.644 Å, b = 2.809 Å, c = 4.877 Å, β = 92.89 °
Li ×2 at 0.9274 0.5000 0.7805; neighbours 6 O at 1.85–2.47 Å
Li ×2 at 0.8154 0.5000 0.4621; neighbours 6 O at 1.96–2.26 Å
Li ×2 at 0.6893 0.5000 0.0672; neighbours 6 O at 2.03–2.13 Å
Li ×2 at 0.5660 0.5000 0.6834; neighbours 6 O at 2.03–2.14 Å
Li ×2 at 0.9313 0.0000 0.3083; neighbours 6 O at 1.87–2.31 Å
Li ×2 at 0.8129 0.0000 0.9466; neighbours 6 O at 1.95–2.15 Å
Li ×2 at 0.6893 0.0000 0.5672; neighbours 6 O at 2.03–2.13 Å
Li ×2 at 0.5664 0.0000 0.1889; neighbours 6 O at 2.01–2.15 Å
Li ×2 at 0.8742 0.0000 0.6165; neighbours 6 O at 1.95–2.06 Å
Mn ×2 at 0.5009 0.5000 0.9940; neighbours 6 O at 1.89–1.94 Å, 2 Mn at 2.81 Å
Mn ×2 at 0.8737 0.5000 0.1237; neighbours 6 O at 1.85–1.94 Å, 2 Mn at 2.81 Å
Co ×2 at 0.7493 0.0000 0.2572; neighbours 6 O at 1.90–1.93 Å
Co ×2 at 0.6259 0.0000 0.8759; neighbours 6 O at 1.91–1.93 Å
Co ×2 at 0.5014 0.0000 0.4952; neighbours 6 O at 1.91–1.93 Å
Co ×2 at 0.7493 0.5000 0.7570; neighbours 6 O at 1.90–1.93 Å
Co ×2 at 0.6260 0.5000 0.3758; neighbours 6 O at 1.91–1.93 Å
O ×2 at 0.9745 0.5000 0.1519; neighbours 2 Mn at 1.91 Å, 1 Co at 1.91 Å, 3 Li at 2.31–2.47 Å
O ×2 at 0.8441 0.5000 0.8091; neighbours 1 Mn at 1.85 Å, 5 Li at 1.96–2.06 Å
O ×2 at 0.7217 0.5000 0.4135; neighbours 3 Co at 1.93 Å, 3 Li at 2.03 Å
O ×2 at 0.5985 0.5000 0.0320; neighbours 3 Co at 1.92 Å, 3 Li at 2.03–2.04 Å
O ×2 at 0.9749 0.0000 0.6525; neighbours 1 Mn at 1.89 Å, 2 Co at 1.91 Å, 3 Li at 2.29–2.38 Å
O ×2 at 0.8458 0.0000 0.2697; neighbours 2 Mn at 1.91 Å, 4 Li at 1.95–2.07 Å
O ×2 at 0.7218 0.0000 0.9128; neighbours 3 Co at 1.93 Å, 3 Li at 2.03 Å
O ×2 at 0.5985 0.0000 0.5319; neighbours 3 Co at 1.93 Å, 3 Li at 2.01 Å
O ×2 at 0.9041 0.5000 0.4374; neighbours 5 Li at 1.85–2.03 Å, 1 Mn at 1.86 Å
O ×2 at 0.7755 0.5000 0.1012; neighbours 3 Co at 1.90 Å, 3 Li at 2.15–2.26 Å
O ×2 at 0.6525 0.5000 0.7194; neighbours 3 Co at 1.91 Å, 3 Li at 2.13 Å
O ×2 at 0.5289 0.5000 0.3370; neighbours 2 Co at 1.93 Å, 1 Mn at 1.93 Å, 3 Li at 2.14 Å
O ×2 at 0.9025 0.0000 0.9742; neighbours 4 Li at 1.91–2.00 Å, 2 Mn at 1.94 Å
O ×2 at 0.7758 0.0000 0.5997; neighbours 3 Co at 1.90 Å, 3 Li at 2.14–2.18 Å
O ×2 at 0.6525 0.0000 0.2192; neighbours 3 Co at 1.91 Å, 3 Li at 2.13 Å
O ×2 at 0.5294 0.0000 0.8390; neighbours 1 Co at 1.93 Å, 2 Mn at 1.94 Å, 3 Li at 2.13 Å
Volume 257.6 Å³ per formula unit, formation energy -1381 kcal/mol

---

RbYP4O12
Space group P2_1/c (No. 14), 72 atoms in the conventional cell
Cell: a = 10.225 Å, b = 8.838 Å, c = 12.693 Å, β = 124.57 °
Rb ×4 at 0.2356 0.5663 0.0439; neighbours 13 O at 2.88–3.75 Å
Y ×4 at 0.6841 0.7279 0.6828; neighbours 8 O at 2.28–2.42 Å
P ×4 at 0.6123 0.4064 0.2589; neighbours 4 O at 1.48–1.60 Å
P ×4 at 0.3241 0.6714 0.3653; neighbours 4 O at 1.48–1.60 Å
P ×4 at 0.9767 0.4760 0.7228; neighbours 4 O at 1.48–1.60 Å
P ×4 at 0.1972 0.1094 0.0231; neighbours 4 O at 1.48–1.60 Å
O ×4 at 0.9644 0.5492 0.6019; neighbours 2 P at 1.60 Å
O ×4 at 0.9294 0.5868 0.7838; neighbours 1 P at 1.49 Å, 1 Y at 2.42 Å, 2 Rb at 3.00–3.70 Å
O ×4 at 0.2769 0.7910 0.2541; neighbours 2 P at 1.60 Å, 1 Rb at 3.16 Å
O ×4 at 0.5748 0.5400 0.1757; neighbours 1 P at 1.48 Å, 1 Y at 2.31 Å, 1 Rb at 2.88 Å
O ×4 at 0.4285 0.7435 0.4921; neighbours 1 P at 1.48 Å, 1 Y at 2.35 Å, 1 Rb at 2.94 Å
O ×4 at 0.1363 0.4073 0.8053; neighbours 1 P at 1.48 Å, 1 Y at 2.37 Å, 1 Rb at 2.95 Å
O ×4 at 0.4789 0.3203 0.2443; neighbours 1 P at 1.48 Å, 1 Y at 2.36 Å, 2 Rb at 3.19–3.45 Å
O ×4 at 0.1613 0.2118 0.0962; neighbours 1 P at 1.48 Å, 1 Y at 2.37 Å, 1 Rb at 3.38 Å
O ×4 at 0.2990 0.1661 0.9832; neighbours 1 P at 1.48 Å, 1 Y at 2.28 Å, 1 Rb at 3.75 Å
O ×4 at 0.3697 0.5289 0.3326; neighbours 1 P at 1.48 Å, 1 Y at 2.32 Å, 1 Rb at 3.12 Å
O ×4 at 0.1536 0.8445 0.8421; neighbours 2 P at 1.60 Å, 1 Rb at 3.30 Å
O ×4 at 0.2649 0.9510 0.0954; neighbours 2 P at 1.59 Å, 1 Rb at 3.44 Å
Volume 236.1 Å³ per formula unit, formation energy -1164 kcal/mol

---

Li5Mn6B6O18
Space group P1 (No. 1), 70 atoms in the conventional cell
Cell: a = 8.624 Å, b = 8.745 Å, c = 10.236 Å, α = 98.74 °, β = 98.97 °, γ = 107.74 °
Li: neighbours 4 O at 1.84–2.10 Å
Mn: neighbours 5 O at 1.88–2.29 Å
B: neighbours 3 O at 1.34–1.40 Å
O: neighbours 1 B at 1.34–1.40 Å, 0 to 2 Li at 1.84–2.10 Å, 1 to 2 Mn at 1.88–2.29 Å
Volume 354.9 Å³ per formula unit, formation energy -1971 kcal/mol

---

LiBH4
Space group P-1 (No. 2), 24 atoms in the conventional cell
Cell: a = 4.301 Å, b = 7.041 Å, c = 7.353 Å, α = 63.43 °, β = 86.18 °, γ = 75.61 °
Li ×2 at 0.9665 0.1220 0.6483; neighbours 7 H at 1.92–2.20 Å, 3 B at 2.29–2.53 Å
Li ×2 at 0.6556 0.6934 0.9975; neighbours 9 H at 1.97–2.35 Å, 4 B at 2.48–2.61 Å
B ×2 at 0.1722 0.7114 0.7890; neighbours 4 H at 1.21 Å, 4 Li at 2.50–2.61 Å
B ×2 at 0.4213 0.1887 0.7276; neighbours 4 H at 1.21 Å, 3 Li at 2.29–2.48 Å
H ×2 at 0.9925 0.5963 0.8057; neighbours 1 B at 1.22 Å, 2 Li at 2.16 Å
H ×2 at 0.6002 0.2876 0.7492; neighbours 1 B at 1.22 Å, 2 Li at 2.02–2.14 Å
H ×2 at 0.1056 0.7939 0.9061; neighbours 1 B at 1.22 Å, 3 Li at 2.19–2.35 Å
H ×2 at 0.2428 0.1397 0.8685; neighbours 1 B at 1.22 Å, 2 Li at 1.97–2.13 Å
H ×2 at 0.7333 0.6960 0.4329; neighbours 1 B at 1.21 Å, 1 Li at 1.92 Å
H ×2 at 0.5511 0.3954 0.1786; neighbours 1 B at 1.21 Å, 2 Li at 2.00–2.07 Å
H ×2 at 0.1535 0.8545 0.6156; neighbours 1 B at 1.21 Å, 2 Li at 1.97 Å
H ×2 at 0.5735 0.0182 0.7261; neighbours 1 B at 1.22 Å, 2 Li at 1.96–2.22 Å
Volume 48.2 Å³ per formula unit, formation energy -49 kcal/mol

---

Li2MnV3O8
Space group P31c (No. 159), 28 atoms in the conventional cell
Cell: a = 5.801 Å, c = 9.779 Å
Li ×2 at 0.3333 0.6667 0.9002; neighbours 4 O at 1.97 Å
Li ×2 at 0.0000 0.0000 0.9948; neighbours 4 O at 1.80–1.92 Å
Mn ×2 at 0.3333 0.6667 0.4990; neighbours 6 O at 2.08–2.27 Å
V ×6 at 0.1372 0.7992 0.2138; neighbours 6 O at 1.75–2.14 Å
O ×6 at 0.1723 0.8603 0.6078; neighbours 2 V at 1.89–2.00 Å, 1 Li at 1.92 Å, 1 Mn at 2.08 Å
O ×6 at 0.0308 0.5308 0.3273; neighbours 2 V at 1.75–2.14 Å, 1 Li at 1.97 Å, 1 Mn at 2.27 Å
O ×2 at 0.3333 0.6667 0.1021; neighbours 1 Li at 1.97 Å, 3 V at 1.99 Å
O ×2 at 0.0000 0.0000 0.3111; neighbours 1 Li at 1.80 Å, 3 V at 1.96 Å
Volume 142.5 Å³ per formula unit, formation energy -789 kcal/mol
Same arrangement of atoms: Li2NiTi3O8, Li2NiCr3O8, Li2FeTi3O8, Li2MnTi3O8

---

Rb2Co2S3O12
Space group P2_13 (No. 198), 76 atoms in the conventional cell
Cell: a = 9.964 Å
Rb ×4 at 0.0481 0.0481 0.0481; neighbours 15 O at 2.89–3.71 Å
Rb ×4 at 0.8156 0.8156 0.8156; neighbours 15 O at 2.92–3.34 Å
Co ×4 at 0.3358 0.3358 0.3358; neighbours 6 O at 2.07–2.10 Å
Co ×4 at 0.5951 0.5951 0.5951; neighbours 6 O at 2.07–2.12 Å
S ×12 at 0.0198 0.2159 0.3765; neighbours 4 O at 1.46–1.48 Å
O ×12 at 0.0012 0.0755 0.3330; neighbours 1 S at 1.48 Å, 1 Co at 2.07 Å, 2 Rb at 2.89–3.34 Å
O ×12 at 0.2586 0.4982 0.4449; neighbours 1 S at 1.48 Å, 1 Co at 2.10 Å, 3 Rb at 3.09–3.24 Å
O ×12 at 0.0363 0.8045 0.2269; neighbours 1 S at 1.47 Å, 1 Co at 2.12 Å, 3 Rb at 3.01–3.50 Å
O ×12 at 0.1616 0.2441 0.4012; neighbours 1 S at 1.46 Å, 1 Co at 2.07 Å, 2 Rb at 2.92–3.71 Å
Volume 247.3 Å³ per formula unit, formation energy -786 kcal/mol
Same arrangement of atoms: Cs2Be3Mn2F12, Rb2Mg2Be3F12, Rb2Mg2S3O12, Cs2Mn2Cr3O12